# Crystal structures (computed, ±0.03 eV per atom)

KMo2P3O12
Space group Pnma (No. 62), 144 atoms in the conventional cell
Cell: a = 9.135 Å, b = 12.267 Å, c = 17.555 Å
K ×4 at 0.8321 0.2500 0.3962
K ×4 at 0.6609 0.7500 0.4267
Mo ×8 at 0.0243 0.8985 0.3748
Mo ×8 at 0.9707 0.1020 0.1196
P ×8 at 0.7447 0.9972 0.9847
P ×8 at 0.6243 0.3683 0.6942
P ×8 at 0.6434 0.1292 0.2086
O ×8 at 0.3286 0.9359 0.0783
O ×8 at 0.0467 0.0608 0.3425
O ×8 at 0.2134 0.6236 0.3173
O ×8 at 0.3689 0.0712 0.9733
O ×8 at 0.0890 0.1216 0.7231
O ×4 at 0.5109 0.7500 0.1066
O ×8 at 0.1464 0.4165 0.0498
O ×8 at 0.8059 0.3829 0.1961
O ×8 at 0.1170 0.3799 0.2069
O ×8 at 0.9670 0.9388 0.1413
O ×4 at 0.5267 0.7500 0.6043
O ×8 at 0.8228 0.4193 0.0350
O ×4 at 0.0733 0.2500 0.8338
O ×4 at 0.9038 0.7500 0.6824
Volume 245.9 Å³ per formula unit, formation energy −42.12 eV per formula unit

K2Sc2MoP2O12
Space group P1 (No. 1), 76 atoms in the conventional cell
Cell: a = 10.197 Å, b = 10.245 Å, c = 10.305 Å, α = 90.28 °, β = 90.50 °, γ = 90.43 °
K: neighbours 8 to 12 O at 2.60–3.51 Å
Sc: neighbours 6 O at 1.93–2.20 Å
Mo: neighbours 4 O at 1.74–1.78 Å
P: neighbours 4 O at 1.52–1.55 Å
O: neighbours 0 to 1 Mo at 1.74–1.78 Å, 1 Sc at 1.93–2.20 Å, 0 to 3 K at 2.60–3.51 Å, 0 to 1 P at 1.52–1.55 Å
Volume 269.1 Å³ per formula unit, formation energy −55.32 eV per formula unit

K2SmMoPO8
Space group Ibca (No. 73), 104 atoms in the conventional cell
Cell: a = 6.981 Å, b = 12.263 Å, c = 19.643 Å
K ×16 at 0.0331 0.5787 0.1554
Sm ×8 at 0.2500 0.3257 0.0000
Mo ×8 at 0.0000 0.2500 0.1677
P ×8 at 0.2500 0.5711 0.0000
O ×16 at 0.4204 0.6501 0.9903
O ×16 at 0.2732 0.4969 0.0618
O ×16 at 0.2058 0.2795 0.1168
O ×16 at 0.9445 0.3639 0.2178
Volume 210.2 Å³ per formula unit, formation energy −35.94 eV per formula unit

K2Mo2P2TeO14
Space group Pbcn (No. 60), 84 atoms in the conventional cell
Cell: a = 12.528 Å, b = 8.524 Å, c = 11.048 Å
K ×8 at 0.3003 0.0284 0.7172
Te ×4 at 0.0000 0.1398 0.7500
Mo ×8 at 0.3799 0.2350 0.9775
P ×8 at 0.3699 0.3539 0.5074
O ×8 at 0.4659 0.2659 0.5608
O ×8 at 0.3376 0.3119 0.8428
O ×8 at 0.1259 0.0231 0.5511
O ×8 at 0.0704 0.2866 0.6550
O ×8 at 0.3764 0.0390 0.9503
O ×8 at 0.2685 0.2731 0.5560
O ×8 at 0.1312 0.1578 0.8686
Volume 295.0 Å³ per formula unit, formation energy −45.80 eV per formula unit

KPrMo2O8
Space group C2/c (No. 15), 48 atoms in the conventional cell
Cell: a = 10.739 Å, b = 10.431 Å, c = 7.864 Å, β = 131.38 °
K ×4 at 0.5000 0.6931 0.7500
Pr ×4 at 0.5000 0.2708 0.7500
Mo ×8 at 0.3081 0.9966 0.7590
O ×8 at 0.3120 0.9161 0.5691
O ×8 at 0.7634 0.1556 0.8691
O ×8 at 0.5270 0.1053 0.9742
O ×8 at 0.1293 0.9318 0.6939
Volume 165.2 Å³ per formula unit, formation energy −30.52 eV per formula unit

K3MoReO8
Space group R3m (No. 160), 39 atoms in the conventional cell
Cell: a = 5.975 Å, c = 21.141 Å
K ×3 at 0.0000 0.0000 0.3019
K ×3 at 0.6667 0.3333 0.0286
K ×3 at 0.3333 0.6667 0.1738
Re ×3 at 0.0000 0.0000 0.0968
Mo ×3 at 0.6667 0.3333 0.2387
O ×3 at 0.6667 0.3333 0.1548
O ×3 at 0.0000 0.0000 0.1784
O ×9 at 0.9861 0.4930 0.2680
O ×9 at 0.6840 0.8420 0.0698
Volume 217.9 Å³ per formula unit, formation energy −27.14 eV per formula unit

K2Mo3SO17
Space group P2_1/c (No. 14), 92 atoms in the conventional cell
Cell: a = 9.060 Å, b = 10.725 Å, c = 16.458 Å, β = 112.87 °
K ×4 at 0.4675 0.7240 0.9944
K ×4 at 0.1404 0.0251 0.8579
Mo ×4 at 0.6747 0.1655 0.2814
Mo ×4 at 0.6784 0.8198 0.2900
Mo ×4 at 0.3650 0.9948 0.2891
S ×4 at 0.4408 0.9863 0.1078
O ×4 at 0.8367 0.0040 0.7413
O ×4 at 0.5822 0.8343 0.7303
O ×4 at 0.5828 0.1798 0.7208
O ×4 at 0.2542 0.7891 0.6117
O ×4 at 0.2595 0.2224 0.6028
O ×4 at 0.6440 0.0225 0.9865
O ×4 at 0.0959 0.3700 0.9255
O ×4 at 0.1579 0.8502 0.7409
O ×4 at 0.1486 0.1710 0.7269
O ×4 at 0.0060 0.0560 0.9991
O ×4 at 0.3765 0.0069 0.7014
O ×4 at 0.4612 0.8985 0.8660
O ×4 at 0.4490 0.1223 0.8592
O ×4 at 0.6763 0.0139 0.8497
O ×4 at 0.1638 0.4665 0.9664
O ×4 at 0.1863 0.2845 0.9170
O ×4 at 0.5623 0.9993 0.5984
Volume 368.4 Å³ per formula unit, formation energy −36.91 eV per formula unit

K2MoSO3
Space group C2/m (No. 12), 28 atoms in the conventional cell
Cell: a = 12.825 Å, b = 6.091 Å, c = 7.531 Å, β = 108.90 °
K ×4 at 0.5087 0.0000 0.7941
K ×4 at 0.8257 0.0000 0.2648
Mo ×4 at 0.8504 0.0000 0.7903
S ×4 at 0.6809 0.0000 0.5796
O ×4 at 0.9505 0.0000 0.6784
O ×8 at 0.8652 0.2358 0.9306
Volume 139.1 Å³ per formula unit, formation energy −13.48 eV per formula unit